Crystal structures of LiZr2As3O12 (computed, machine-learned potential, ±7 meV/atom)

1) P2_1/c, 264.9 Å³ per formula unit, energy above the lowest 0 meV/atom
   Li: 4 O at 1.97–2.02 Å
   Zr: 6 O at 2.00–2.11 Å
   As: 4 O at 1.66–1.69 Å
   O: 1 As at 1.66–1.69 Å, 1 Zr at 2.00–2.11 Å, 0 to 1 Li at 1.97–2.02 Å

2) R-3c, 266.5 Å³ per formula unit, energy above the lowest 16 meV/atom
   Li: 6 O at 2.31 Å
   Zr: 6 O at 2.03–2.11 Å
   As: 4 O at 1.67 Å
   O: 1 As at 1.67 Å, 1 Zr at 2.03–2.11 Å, 0 to 1 Li at 2.31 Å

---

XAu2 in I4/mmm (No. 139): X = Gd, Tb, Dy, Ho, Er, Tm and Lu (±5 kJ/mol per atom)

- GdAu2: a 3.704 Å, c 9.020 Å, formation energy from the elements -227 kJ/mol
- TbAu2: a 3.684 Å, c 8.982 Å, formation energy from the elements -235 kJ/mol
- DyAu2: a 3.668 Å, c 8.952 Å, formation energy from the elements -240 kJ/mol
- HoAu2: a 3.654 Å, c 8.926 Å, formation energy from the elements -245 kJ/mol
- ErAu2: a 3.643 Å, c 8.896 Å, formation energy from the elements -247 kJ/mol
- TmAu2: a 3.631 Å, c 8.876 Å, formation energy from the elements -248 kJ/mol
- LuAu2: a 3.604 Å, c 8.834 Å, formation energy from the elements -251 kJ/mol

---

AAu2 in Imma (No. 74): A = La, Ce, Pr and Eu

| compound | a (Å) | b (Å) | c (Å) | volume per formula unit (Å³) | A–Au distance (Å) | formation energy from the elements (kJ/mol) |
| --- | --- | --- | --- | --- | --- | --- |
| LaAu2 | 4.739 | 7.121 | 8.167 | 68.9 | 3.20 | -218 |
| CeAu2 | 4.719 | 6.966 | 8.160 | 67.1 | 3.17 | -219 |
| PrAu2 | 4.697 | 6.912 | 8.147 | 66.1 | 3.15 | -220 |
| EuAu2 | 4.708 | 7.290 | 8.138 | 69.8 | 3.23 | -192 |

---

AAu3 in Pmmn (No. 59): A = Sm, Tb, Ho, Er, Tm, Yb and Lu (±0.05 eV per atom)

compound,a (Å),b (Å),c (Å),A–Au distance (Å),formation energy (eV per formula unit)
SmAu3,4.993,6.201,5.105,3.00,-2.57
TbAu3,4.951,6.107,5.082,2.97,-2.67
HoAu3,4.928,6.051,5.064,2.95,-2.77
ErAu3,4.922,6.018,5.061,2.94,-2.79
TmAu3,4.912,6.001,5.053,2.94,-2.78
YbAu3,4.935,5.918,5.122,2.95,-2.17
LuAu3,4.889,5.933,5.046,2.92,-2.77

---

Relaxed crystal structures (±1.2 kcal/mol per atom)

### Ba2AuTl3
Space group Cm (No. 8), 12 atoms in the conventional cell
Cell: a = 11.755 Å, b = 5.078 Å, c = 8.172 Å, β = 132.26 °
Ba ×2 at 0.5479 0.5000 0.2982
Ba ×2 at 0.4541 0.5000 0.7022
Tl ×2 at 0.6507 0.0000 0.7021
Tl ×2 at 0.1762 0.5000 0.1115
Tl ×2 at 0.8380 0.5000 0.9041
Au ×2 at 0.3329 0.0000 0.2818
Volume 180.5 Å³ per formula unit, formation energy -79 kcal/mol

---

### Ba2AuTl
Space group P4/mmm (No. 123), 4 atoms in the conventional cell
Cell: a = 5.801 Å, c = 4.008 Å
Ba ×2 at 0.5000 0.0000 0.5000
Tl ×1 at 0.0000 0.0000 0.0000
Au ×1 at 0.5000 0.5000 0.0000
Volume 134.9 Å³ per formula unit, formation energy -50 kcal/mol
Same arrangement of atoms: Y2PdCd, Sr2AgSn, Sc2ZnHg, LiSc2Al

---

### Be12Au
Space group I4/mmm (No. 139), 26 atoms in the conventional cell
Cell: a = 7.306 Å, c = 4.264 Å
Be ×8 at 0.2500 0.2500 0.7500
Be ×8 at 0.0000 0.6484 0.0000
Be ×8 at 0.0000 0.2344 0.5000
Au ×2 at 0.5000 0.5000 0.5000
Volume 113.8 Å³ per formula unit, formation energy 25 kcal/mol
Same arrangement of atoms: Be12Ag

---

Relaxed crystal structures (±3 kJ/mol per atom)

### Au
Space group P6_3/mmc (No. 194), 2 atoms in the conventional cell
Cell: a = 2.854 Å, c = 4.747 Å
Au ×2 at 0.3333 0.6667 0.2500; neighbours 12 Au at 2.85–2.89 Å
Volume 16.7 Å³ per formula unit, formation energy 1 kJ/mol
Same arrangement of atoms: Na, Pr, Tm, Lu

### Pd2YO4
Space group I4_1/a (No. 88), 28 atoms in the conventional cell, origin choice 2
Cell: a = 5.712 Å, c = 9.925 Å
Y ×4 at 0.5000 0.2500 0.3750; neighbours 8 O at 2.31–2.40 Å
Pd ×8 at 0.7500 0.7500 0.2500; neighbours 4 O at 1.99 Å
O ×16 at 0.1541 0.0603 0.3222; neighbours 2 Pd at 1.99 Å, 2 Y at 2.31–2.40 Å
Volume 80.9 Å³ per formula unit, formation energy -1228 kJ/mol
Same arrangement of atoms: Co2YO4, SrAu2O4, Pd2PrO4, Pd2PbO4